Relaxed crystal structures (computed, from a machine-learned potential, ±0.03 eV per atom)

TiNbO4
Space group Cm (No. 8), 36 atoms in the conventional cell
Cell: a = 8.958 Å, b = 6.661 Å, c = 7.303 Å, β = 114.04 °
Ti ×2 at 0.3130 0.0000 0.3123; neighbours 6 O at 1.87–2.16 Å, 1 Ti at 2.78 Å
Ti ×2 at 0.3404 0.0000 0.8451; neighbours 6 O at 1.90–2.07 Å
Ti ×2 at 0.0045 0.0000 0.9988; neighbours 6 O at 1.99–2.08 Å, 1 Ti at 2.78 Å
Nb ×2 at 0.6739 0.0000 0.1893; neighbours 6 O at 1.91–2.12 Å, 1 Nb at 2.78 Å
Nb ×2 at 0.6583 0.0000 0.6802; neighbours 6 O at 1.89–2.07 Å
Nb ×2 at 0.9873 0.0000 0.4940; neighbours 6 O at 1.95–2.11 Å, 1 Nb at 2.78 Å
O ×4 at 0.3445 0.2829 0.3300; neighbours 1 Ti at 1.90 Å, 2 Nb at 1.98–2.05 Å
O ×4 at 0.6729 0.3002 0.6725; neighbours 2 Nb at 2.01–2.11 Å, 1 Ti at 2.02 Å
O ×2 at 0.5699 0.0000 0.3711; neighbours 2 Nb at 1.91–2.07 Å, 1 Ti at 2.16 Å
O ×2 at 0.2355 0.0000 0.0297; neighbours 3 Ti at 1.89–1.99 Å
O ×2 at 0.8935 0.0000 0.6924; neighbours 2 Nb at 1.95–2.07 Å, 1 Ti at 2.05 Å
O ×2 at 0.1013 0.0000 0.3017; neighbours 2 Ti at 1.87–2.02 Å, 1 Nb at 2.04 Å
O ×2 at 0.7631 0.0000 0.9659; neighbours 2 Nb at 1.91–2.09 Å, 1 Ti at 2.08 Å
O ×2 at 0.4335 0.0000 0.6279; neighbours 1 Nb at 1.89 Å, 2 Ti at 2.07–2.11 Å
O ×4 at 0.4952 0.1989 0.9932; neighbours 2 Ti at 1.90–2.01 Å, 1 Nb at 2.12 Å
Volume 66.3 Å³ per formula unit, formation energy -17.96 eV per formula unit

---

TiNb2O7
Space group P1 (No. 1), 30 atoms in the conventional cell
Cell: a = 3.795 Å, b = 10.370 Å, c = 11.304 Å, α = 66.50 °, β = 80.35 °, γ = 79.46 °
Ti ×1 at 0.0772 0.4807 0.3615; neighbours 6 O at 1.77–2.27 Å
Ti ×1 at 0.0597 0.9978 0.0026; neighbours 6 O at 1.68–2.12 Å
Ti ×1 at 0.2910 0.7770 0.6378; neighbours 6 O at 1.73–2.26 Å
Nb ×1 at 0.8913 0.8466 0.3707; neighbours 6 O at 1.76–2.34 Å
Nb ×1 at 0.8106 0.3642 0.9965; neighbours 6 O at 1.76–2.24 Å
Nb ×1 at 0.7035 0.2249 0.3651; neighbours 6 O at 1.79–2.25 Å
Nb ×1 at 0.9226 0.5235 0.6283; neighbours 6 O at 1.83–2.20 Å
Nb ×1 at 0.1741 0.6361 0.9998; neighbours 6 O at 1.77–2.27 Å
Nb ×1 at 0.1109 0.1411 0.6369; neighbours 6 O at 1.76–2.41 Å
O ×1 at 0.9537 0.9032 0.2002; neighbours 1 Nb at 1.76 Å, 1 Ti at 2.05 Å
O ×1 at 0.2866 0.4123 0.0015; neighbours 3 Nb at 1.96–2.27 Å
O ×1 at 0.1244 0.5548 0.1902; neighbours 1 Ti at 1.77 Å, 1 Nb at 1.96 Å
O ×1 at 0.3694 0.8387 0.4204; neighbours 2 Nb at 1.97 Å, 1 Ti at 2.26 Å
O ×1 at 0.8951 0.1852 0.0137; neighbours 1 Nb at 1.76 Å, 1 Ti at 1.98 Å
O ×1 at 0.2063 0.9641 0.6212; neighbours 1 Ti at 1.84 Å, 1 Nb at 1.88 Å
O ×1 at 0.9732 0.6336 0.4163; neighbours 1 Ti at 1.88 Å, 2 Nb at 2.03–2.20 Å
O ×1 at 0.7477 0.3069 0.1915; neighbours 2 Nb at 1.79–2.02 Å
O ×1 at 0.5009 0.9982 0.0034; neighbours 2 Ti at 1.68–2.12 Å
O ×1 at 0.8255 0.7488 0.5973; neighbours 2 Ti at 2.00 Å, 2 Nb at 2.19–2.34 Å
O ×1 at 0.5946 0.4302 0.3768; neighbours 2 Ti at 1.96 Å, 1 Nb at 2.15 Å
O ×1 at 0.4022 0.5741 0.6181; neighbours 2 Nb at 1.96 Å, 1 Ti at 2.16 Å
O ×1 at 0.1708 0.2519 0.4035; neighbours 3 Nb at 1.99–2.41 Å, 1 Ti at 2.20 Å
O ×1 at 0.2479 0.6925 0.8050; neighbours 1 Ti at 1.73 Å, 1 Nb at 2.02 Å
O ×1 at 0.0241 0.3683 0.5805; neighbours 2 Nb at 1.85–2.16 Å, 1 Ti at 2.27 Å
O ×1 at 0.7864 0.0375 0.3868; neighbours 2 Nb at 1.83–2.02 Å
O ×1 at 0.0949 0.8144 0.9865; neighbours 1 Nb at 1.77 Å, 1 Ti at 1.96 Å
O ×1 at 0.6244 0.1687 0.5810; neighbours 3 Nb at 1.98–2.25 Å
O ×1 at 0.8732 0.4421 0.8059; neighbours 2 Nb at 1.83–1.97 Å
O ×1 at 0.7038 0.5847 0.9952; neighbours 3 Nb at 1.97–2.24 Å
O ×1 at 0.0541 0.0979 0.8058; neighbours 1 Nb at 1.76 Å, 1 Ti at 2.05 Å
Volume 132.9 Å³ per formula unit, formation energy -29.45 eV per formula unit

---

TiNb2O7
Space group P1 (No. 1), 30 atoms in the conventional cell
Cell: a = 3.818 Å, b = 10.382 Å, c = 11.187 Å, α = 109.80 °, β = 99.82 °, γ = 100.59 °
Ti ×1 at 0.0676 0.7716 0.3617; neighbours 6 O at 1.71–2.23 Å
Ti ×1 at 0.9368 0.2385 0.6330; neighbours 6 O at 1.77–2.16 Å
Ti ×1 at 0.5537 0.4776 0.6283; neighbours 6 O at 1.80–2.21 Å
Nb ×1 at 0.8189 0.6272 0.9931; neighbours 6 O at 1.83–2.20 Å
Nb ×1 at 0.1885 0.3628 0.9940; neighbours 6 O at 1.79–2.20 Å
Nb ×1 at 0.7457 0.8655 0.6256; neighbours 6 O at 1.82–2.27 Å
Nb ×1 at 0.2562 0.1387 0.3723; neighbours 6 O at 1.81–2.28 Å
Nb ×1 at 0.9467 0.9942 0.9974; neighbours 6 O at 1.77–2.06 Å
Nb ×1 at 0.4472 0.5227 0.3699; neighbours 6 O at 1.82–2.20 Å
O ×1 at 0.1440 0.0989 0.1976; neighbours 2 Nb at 1.81–2.06 Å
O ×1 at 0.8488 0.9049 0.8038; neighbours 2 Nb at 1.85–1.98 Å
O ×1 at 0.2072 0.8346 0.5792; neighbours 2 Nb at 1.97 Å, 1 Ti at 2.23 Å
O ×1 at 0.7949 0.1671 0.4213; neighbours 2 Nb at 1.97 Å, 1 Ti at 2.16 Å
O ×1 at 0.3007 0.5829 0.0053; neighbours 3 Nb at 1.97–2.20 Å
O ×1 at 0.7132 0.4139 0.9992; neighbours 3 Nb at 1.96–2.20 Å
O ×1 at 0.0938 0.1841 0.9867; neighbours 2 Nb at 1.79–2.00 Å
O ×1 at 0.9241 0.8153 0.0185; neighbours 2 Nb at 1.83–1.94 Å
O ×1 at 0.9454 0.6908 0.1944; neighbours 1 Ti at 1.71 Å, 1 Nb at 2.06 Å
O ×1 at 0.0593 0.3073 0.8066; neighbours 1 Ti at 1.77 Å, 1 Nb at 1.92 Å
O ×1 at 0.4234 0.2497 0.5950; neighbours 3 Ti at 1.97–2.21 Å, 1 Nb at 2.28 Å
O ×1 at 0.5783 0.7499 0.4050; neighbours 2 Ti at 2.00 Å, 2 Nb at 2.20–2.26 Å
O ×1 at 0.3952 0.3681 0.4198; neighbours 2 Nb at 1.86–2.19 Å, 1 Ti at 2.14 Å
O ×1 at 0.6071 0.6295 0.5832; neighbours 1 Ti at 1.80 Å, 2 Nb at 2.18–2.27 Å
O ×1 at 0.3181 0.4414 0.1911; neighbours 2 Nb at 1.82–2.01 Å
O ×1 at 0.6871 0.5559 0.8116; neighbours 1 Nb at 1.85 Å, 1 Ti at 1.87 Å
O ×1 at 0.0285 0.4298 0.6243; neighbours 3 Ti at 1.96–1.99 Å
O ×1 at 0.9769 0.5723 0.3794; neighbours 2 Nb at 1.97 Å, 1 Ti at 2.12 Å
O ×1 at 0.4908 0.0020 0.0039; neighbours 2 Nb at 1.77–2.05 Å
O ×1 at 0.8306 0.0412 0.6188; neighbours 1 Nb at 1.82 Å, 1 Ti at 1.96 Å
O ×1 at 0.1715 0.9613 0.3800; neighbours 1 Nb at 1.84 Å, 1 Ti at 1.87 Å
Volume 132.3 Å³ per formula unit, formation energy -29.50 eV per formula unit

---

TlTiNbO5
Space group Pnma (No. 62), 32 atoms in the conventional cell
Cell: a = 6.396 Å, b = 3.798 Å, c = 18.671 Å
Ti ×4 at 0.8170 0.7500 0.9682; neighbours 6 O at 1.76–2.22 Å
Nb ×4 at 0.2695 0.7500 0.8919; neighbours 6 O at 1.77–2.32 Å
Tl ×4 at 0.2654 0.7500 0.1944; neighbours 4 O at 2.78–2.83 Å
O ×4 at 0.7383 0.7500 0.0784; neighbours 2 Nb at 1.98 Å, 1 Ti at 2.12 Å
O ×4 at 0.9633 0.7500 0.8807; neighbours 1 Ti at 1.88 Å, 1 Nb at 1.97 Å, 2 Tl at 2.78 Å
O ×4 at 0.5641 0.7500 0.9313; neighbours 1 Ti at 1.76 Å, 1 Nb at 2.02 Å
O ×4 at 0.1433 0.7500 0.0087; neighbours 3 Ti at 1.96–2.22 Å, 1 Nb at 2.32 Å
O ×4 at 0.3419 0.7500 0.8003; neighbours 1 Nb at 1.77 Å, 2 Tl at 2.83 Å
Volume 113.4 Å³ per formula unit, formation energy -21.19 eV per formula unit

---

Ti3Nb2V3O16
Space group P1 (No. 1), 24 atoms in the conventional cell
Cell: a = 5.867 Å, b = 5.896 Å, c = 9.158 Å, α = 89.73 °, β = 89.80 °, γ = 60.63 °
Ti ×1 at 0.8499 0.3482 0.2076; neighbours 6 O at 1.91–2.06 Å, 1 Ti at 2.90 Å
Ti ×1 at 0.8180 0.8537 0.2226; neighbours 6 O at 1.84–2.12 Å, 1 V at 2.85 Å, 1 Ti at 2.90 Å
Ti ×1 at 0.6452 0.1497 0.7051; neighbours 6 O at 1.83–2.08 Å, 1 V at 2.84 Å
Nb ×1 at 0.6563 0.6465 0.4951; neighbours 6 O at 1.88–2.14 Å
Nb ×1 at 0.3355 0.3615 0.9922; neighbours 6 O at 1.87–2.17 Å
V ×1 at 0.3385 0.8423 0.2109; neighbours 6 O at 1.95–2.04 Å, 1 Ti at 2.85 Å
V ×1 at 0.1586 0.1571 0.7304; neighbours 6 O at 1.75–2.08 Å, 1 Ti at 2.84 Å
V ×1 at 0.1639 0.6530 0.7033; neighbours 6 O at 1.96–2.04 Å
O ×1 at 0.8282 0.3343 0.6028; neighbours 1 Nb at 1.88 Å, 1 V at 2.06 Å, 1 Ti at 2.08 Å
O ×1 at 0.9594 0.5292 0.3366; neighbours 2 Ti at 1.91–1.97 Å, 1 Nb at 2.13 Å
O ×1 at 0.6775 0.6728 0.1045; neighbours 2 Ti at 1.92–1.97 Å, 1 V at 1.99 Å
O ×1 at 0.9979 0.0127 0.3082; neighbours 2 Ti at 1.89–1.95 Å, 1 V at 1.95 Å
O ×1 at 0.0004 0.0008 0.8097; neighbours 2 V at 1.75–2.04 Å, 1 Ti at 2.06 Å
O ×1 at 0.8298 0.8224 0.5981; neighbours 1 Ti at 1.95 Å, 1 V at 1.96 Å, 1 Nb at 2.01 Å
O ×1 at 0.5310 0.5186 0.3385; neighbours 1 Nb at 1.93 Å, 1 Ti at 2.02 Å, 1 V at 2.04 Å
O ×1 at 0.5284 0.9592 0.3403; neighbours 1 Ti at 1.84 Å, 1 V at 1.97 Å, 1 Nb at 2.14 Å
O ×1 at 0.6599 0.1813 0.1007; neighbours 1 Nb at 1.94 Å, 2 Ti at 2.02–2.06 Å
O ×1 at 0.3397 0.8241 0.6018; neighbours 1 Nb at 1.90 Å, 2 V at 1.99–2.08 Å
O ×1 at 0.4783 0.0388 0.8402; neighbours 1 Ti at 1.88 Å, 1 V at 1.93 Å, 1 Nb at 2.17 Å
O ×1 at 0.4818 0.4686 0.8318; neighbours 1 Nb at 1.95 Å, 1 Ti at 2.01 Å, 1 V at 2.01 Å
O ×1 at 0.3371 0.2993 0.6027; neighbours 1 Ti at 1.83 Å, 2 V at 2.00–2.04 Å
O ×1 at 0.1693 0.1852 0.0974; neighbours 1 Ti at 1.92 Å, 1 Nb at 1.98 Å, 1 V at 2.04 Å
O ×1 at 0.0478 0.4678 0.8378; neighbours 2 V at 1.89–1.97 Å, 1 Nb at 2.05 Å
O ×1 at 0.1674 0.6726 0.0974; neighbours 1 Nb at 1.87 Å, 1 V at 2.02 Å, 1 Ti at 2.12 Å
Volume 276.1 Å³ per formula unit, formation energy -67.32 eV per formula unit

---

Y4Ti2Nb2O15
Space group Imm2 (No. 44), 46 atoms in the conventional cell
Cell: a = 7.110 Å, b = 7.243 Å, c = 10.173 Å
Y ×4 at 0.2485 0.0000 0.2545; neighbours 8 O at 2.18–2.60 Å
Y ×4 at 0.0000 0.7547 0.4983; neighbours 8 O at 2.15–2.57 Å
Ti ×4 at 0.2342 0.0000 0.7630; neighbours 7 O at 1.97–2.11 Å
Nb ×4 at 0.5000 0.2624 0.4991; neighbours 7 O at 1.94–2.11 Å
O ×2 at 0.5000 0.0000 0.1234; neighbours 4 Y at 2.23 Å
O ×2 at 0.0000 0.0000 0.3798; neighbours 4 Y at 2.15–2.18 Å
O ×2 at 0.0000 0.0000 0.1144; neighbours 2 Nb at 2.08 Å, 2 Y at 2.27 Å
O ×2 at 0.0000 0.0000 0.6543; neighbours 2 Ti at 2.00 Å, 2 Y at 2.38 Å
O ×8 at 0.2713 0.7295 0.3671; neighbours 1 Ti at 1.97 Å, 1 Nb at 2.11 Å, 2 Y at 2.28–2.35 Å
O ×2 at 0.5000 0.0000 0.4227; neighbours 2 Nb at 2.05 Å, 2 Y at 2.47 Å
O ×2 at 0.5000 0.0000 0.8224; neighbours 2 Ti at 1.98 Å, 2 Y at 2.57 Å
O ×8 at 0.7025 0.8006 0.6180; neighbours 1 Nb at 1.94 Å, 1 Ti at 2.11 Å, 2 Y at 2.46–2.60 Å
O ×2 at 0.0000 0.0000 0.8880; neighbours 2 Nb at 2.06 Å, 2 Ti at 2.10 Å
Volume 261.9 Å³ per formula unit, formation energy -80.97 eV per formula unit

---

YTiNbO6
Space group P2_1/c (No. 14), 36 atoms in the conventional cell
Cell: a = 5.163 Å, b = 14.586 Å, c = 5.524 Å, β = 90.50 °
Y ×4 at 0.2446 0.0001 0.7387; neighbours 8 O at 2.28–2.51 Å
Ti ×4 at 0.8168 0.1646 0.8127; neighbours 6 O at 1.76–2.27 Å
Nb ×4 at 0.3248 0.3307 0.6821; neighbours 6 O at 1.82–2.23 Å
O ×4 at 0.5377 0.0915 0.9339; neighbours 1 Ti at 1.92 Å, 1 Nb at 2.10 Å, 2 Y at 2.28–2.51 Å
O ×4 at 0.0383 0.4079 0.5571; neighbours 1 Nb at 1.98 Å, 1 Ti at 2.05 Å, 2 Y at 2.29–2.46 Å
O ×4 at 0.9160 0.0874 0.5870; neighbours 1 Ti at 1.76 Å, 2 Y at 2.28–2.35 Å
O ×4 at 0.4172 0.4143 0.9114; neighbours 1 Nb at 1.82 Å, 2 Y at 2.31–2.38 Å
O ×4 at 0.6461 0.2588 0.6304; neighbours 2 Ti at 1.91–2.27 Å, 1 Nb at 1.99 Å
O ×4 at 0.1473 0.2397 0.8623; neighbours 2 Nb at 1.90–2.23 Å, 1 Ti at 2.04 Å
Volume 104.0 Å³ per formula unit, formation energy -30.73 eV per formula unit

---

ZnTiNb2O8
Space group P2 (No. 3), 12 atoms in the conventional cell
Cell: a = 4.675 Å, b = 5.657 Å, c = 4.952 Å, β = 91.55 °
Ti ×1 at 0.0000 0.1701 0.0000; neighbours 6 O at 1.88–2.02 Å
Nb ×1 at 0.0000 0.8104 0.5000; neighbours 6 O at 1.87–2.24 Å
Nb ×1 at 0.5000 0.3169 0.5000; neighbours 6 O at 1.90–2.13 Å
Zn ×1 at 0.5000 0.6967 0.0000; neighbours 6 O at 2.02–2.33 Å
O ×2 at 0.7917 0.9002 0.8147; neighbours 1 Nb at 1.93 Å, 1 Ti at 2.02 Å, 1 Zn at 2.02 Å
O ×2 at 0.7271 0.6092 0.3423; neighbours 2 Nb at 1.87–2.13 Å, 1 Zn at 2.04 Å
O ×2 at 0.2378 0.1185 0.6791; neighbours 2 Nb at 1.90–2.24 Å, 1 Ti at 1.99 Å
O ×2 at 0.2581 0.3750 0.1788; neighbours 1 Ti at 1.88 Å, 1 Nb at 1.95 Å, 1 Zn at 2.33 Å
Volume 130.9 Å³ per formula unit, formation energy -33.47 eV per formula unit